## Relaxed crystal structures (calculated, ±0.7 kcal/mol per atom)

### Cu2FeTi3S8
Space group R-3m (No. 166), 42 atoms in the conventional cell
Cell: a = 7.016 Å, c = 17.401 Å
Ti ×9 at 0.5000 0.5000 0.0000; neighbours 6 S at 2.42–2.45 Å
Fe ×3 at 0.3333 0.6667 0.1667; neighbours 6 S at 2.45 Å
Cu ×6 at 0.0000 0.0000 0.1240; neighbours 4 S at 2.25–2.27 Å
S ×18 at 0.1742 0.3484 0.0800; neighbours 1 Cu at 2.25 Å, 2 Ti at 2.42 Å, 1 Fe at 2.45 Å
S ×6 at 0.0000 0.0000 0.2543; neighbours 1 Cu at 2.27 Å, 3 Ti at 2.45 Å
Volume 247.3 Å³ per formula unit, formation energy -352 kcal/mol
Same arrangement of atoms: Mg2LuCr3S8, Mg2DyV3S8, Mg2Dy3WS8, Mg2Ni3MnS8

### CuFeSe2
Space group P-42m (No. 111), 8 atoms in the conventional cell
Cell: a = 5.488 Å, c = 5.425 Å
Fe ×2 at 0.5000 0.0000 0.5000; neighbours 4 Se at 2.40 Å
Cu ×1 at 0.0000 0.0000 0.5000; neighbours 4 Se at 2.48 Å
Cu ×1 at 0.0000 0.0000 0.0000; neighbours 4 Se at 2.44 Å
Se ×4 at 0.7356 0.2644 0.7583; neighbours 2 Fe at 2.40 Å, 2 Cu at 2.44–2.48 Å
Volume 81.7 Å³ per formula unit, formation energy -29 kcal/mol

### Cu2FeSiSe4
Space group I-42m (No. 121), 16 atoms in the conventional cell
Cell: a = 5.559 Å, c = 10.900 Å
Fe ×2 at 0.0000 0.0000 0.0000; neighbours 4 Se at 2.48 Å
Cu ×4 at 0.5000 0.0000 0.7500; neighbours 4 Se at 2.40 Å
Si ×2 at 0.0000 0.0000 0.5000; neighbours 4 Se at 2.29 Å
Se ×8 at 0.2353 0.2353 0.6238; neighbours 1 Si at 2.29 Å, 2 Cu at 2.40 Å, 1 Fe at 2.48 Å
Volume 168.4 Å³ per formula unit, formation energy -81 kcal/mol
Same arrangement of atoms: MnCu2GeTe4, ZnCu2GeS4, AgZn2GaSe4, Cu2MnSnS4


## Relaxed crystal structures (±0.03 eV/atom)

### Zn2Cu10Fe3Sn5Se20
Space group I222 (No. 23), 80 atoms in the conventional cell
Cell: a = 5.684 Å, b = 11.278 Å, c = 28.449 Å
Zn ×4; neighbours 4 Se at 2.46 Å
Fe ×4; neighbours 4 Se at 2.46 Å
Fe ×2; neighbours 4 Se at 2.46 Å
Cu ×8; neighbours 4 Se at 2.41 Å
Cu ×4; neighbours 4 Se at 2.41 Å
Cu ×8; neighbours 4 Se at 2.41 Å
Sn ×4; neighbours 4 Se at 2.55 Å
Sn ×2; neighbours 4 Se at 2.55 Å
Sn ×4; neighbours 4 Se at 2.55 Å
Se ×8; neighbours 2 Cu at 2.41 Å, 1 Fe at 2.46 Å, 1 Sn at 2.55 Å
Se ×8; neighbours 2 Cu at 2.41 Å, 1 Fe at 2.46 Å, 1 Sn at 2.55 Å
Se ×8; neighbours 2 Cu at 2.41 Å, 1 Zn at 2.46 Å, 1 Sn at 2.55 Å
Se ×8; neighbours 2 Cu at 2.41 Å, 1 Zn at 2.46 Å, 1 Sn at 2.55 Å
Se ×8; neighbours 2 Cu at 2.41 Å, 1 Fe at 2.46 Å, 1 Sn at 2.55 Å
Volume 911.9 Å³ per formula unit, formation energy -0.459 eV/atom

---

### Zn3Cu10Fe2Sn5Se20
Space group C2 (No. 5), 80 atoms in the conventional cell
Cell: a = 12.671 Å, b = 5.675 Å, c = 25.368 Å, β = 90.10 °
Zn ×4; neighbours 4 Se at 2.46 Å
Zn ×2; neighbours 4 Se at 2.46 Å
Fe ×4; neighbours 4 Se at 2.46 Å
Cu ×4; neighbours 4 Se at 2.41 Å
Cu ×4; neighbours 4 Se at 2.41 Å
Cu ×4; neighbours 4 Se at 2.41 Å
Cu ×4; neighbours 4 Se at 2.41 Å
Cu ×4; neighbours 4 Se at 2.41 Å
Sn ×4; neighbours 4 Se at 2.55 Å
Sn ×4; neighbours 4 Se at 2.54 Å
Sn ×2; neighbours 4 Se at 2.55 Å
Se ×4; neighbours 2 Cu at 2.41 Å, 1 Fe at 2.46 Å, 1 Sn at 2.55 Å
Se ×4; neighbours 2 Cu at 2.41 Å, 1 Zn at 2.46 Å, 1 Sn at 2.54 Å
Se ×4; neighbours 2 Cu at 2.41 Å, 1 Zn at 2.46 Å, 1 Sn at 2.54 Å
Se ×4; neighbours 2 Cu at 2.41 Å, 1 Zn at 2.46 Å, 1 Sn at 2.55 Å
Se ×4; neighbours 2 Cu at 2.41 Å, 1 Fe at 2.46 Å, 1 Sn at 2.55 Å
Se ×4; neighbours 2 Cu at 2.41 Å, 1 Zn at 2.46 Å, 1 Sn at 2.55 Å
Se ×4; neighbours 2 Cu at 2.41 Å, 1 Zn at 2.46 Å, 1 Sn at 2.55 Å
Se ×4; neighbours 2 Cu at 2.41 Å, 1 Zn at 2.46 Å, 1 Sn at 2.55 Å
Se ×4; neighbours 2 Cu at 2.41 Å, 1 Fe at 2.46 Å, 1 Sn at 2.55 Å
Se ×4; neighbours 2 Cu at 2.41 Å, 1 Fe at 2.46 Å, 1 Sn at 2.55 Å
Volume 912.0 Å³ per formula unit, formation energy -0.485 eV/atom